# Median bond lengths in relaxed crystals (computed)

| bond | neighbours | average length, median (Å) | average length, middle 80% (Å) | crystals | example |
| --- | --- | --- | --- | --- | --- |
| Al(III)–Te | 4 | 2.61 | 2.59–2.62 | 9 | CdAl2Te4 |

* * *

# Mixtures of solids and their lowest-energy products at 0 K

Al2Te3 + 3 Be = 2 Al + 3 BeTe
Formation energies (kJ/mol): Al2Te3 -273; Be 0; Al 0; BeTe -108.
ΔE = 2×(0) + 3×(-108) − 1×(-273) − 3×(0) = -51 ± 30 kJ/mol

5 Mg3N2 + 13 Ac = 3 Mg5Ac + 10 AcN
Formation energies (kJ/mol): Mg3N2 -437.5; Ac 0.0; Mg5Ac -47.2; AcN -225.2.
ΔE = 3×(-47.2) + 10×(-225.2) − 5×(-437.5) − 13×(0.0) ≈ -206 ± 300 kJ/mol

3 TmCl3 + Ce = CeCl3 + 3 TmCl2
Formation energies (kJ/mol): TmCl3 -1002.90; Ce 0.00; CeCl3 -1058.65; TmCl2 -725.45.
ΔE = 1×(-1058.65) + 3×(-725.45) − 3×(-1002.90) − 1×(0.00) ≈ -226 ± 20 kJ/mol

3 PtS + 2 Ac = 3 Pt + Ac2S3
Formation energies (kJ/mol): PtS -79.1; Ac 0.0; Pt 0.0; Ac2S3 -1199.6.
ΔE = 3×(0.0) + 1×(-1199.6) − 3×(-79.1) − 2×(0.0) ≈ -962 ± 70 kJ/mol

CaS + Mg: no products of lower energy found

4 ZnO + 2 V = 3 Zn + ZnV2O4
Formation energies (kJ/mol): ZnO -352.3; V 0.0; Zn 0.0; ZnV2O4 -1625.3.
ΔE = 3×(0.0) + 1×(-1625.3) − 4×(-352.3) − 2×(0.0) ≈ -216 ± 19 kJ/mol

TcI4 + ScI3: no products of lower energy found

3 Rb2Se + Sb2Se3 = 2 Rb3SbSe3
Formation energies (kJ/mol): Rb2Se -362; Sb2Se3 -134; Rb3SbSe3 -749.
ΔE = 2×(-749) − 3×(-362) − 1×(-134) = -278 ± 40 kJ/mol

* * *

# Solid-state reactions, energies at 0 K

Al2Te3 + 2 GaBr3 → 2 AlBr3 + Ga2Te3
Formation energies (kcal/mol): Al2Te3 -65.2; GaBr3 -89.2; AlBr3 -118.9; Ga2Te3 -47.1.
ΔE = 2×(-118.9) + 1×(-47.1) − 1×(-65.2) − 2×(-89.2) ≈ -41 ± 9 kcal/mol

MgCl2 + CdBr2 → MgBr2 + CdCl2
Formation energies (kcal/mol): MgCl2 -153.8; CdBr2 -73.0; MgBr2 -122.4; CdCl2 -94.2.
ΔE = 1×(-122.4) + 1×(-94.2) − 1×(-153.8) − 1×(-73.0) ≈ 10 ± 1 kcal/mol

2 LiI + CaO → Li2O + CaI2
Formation energies (kcal/mol): LiI -65; CaO -152; Li2O -144; CaI2 -128.
ΔE = 1×(-144) + 1×(-128) − 2×(-65) − 1×(-152) = 10 ± 2 kcal/mol

KCl + RbI → KI + RbCl
Formation energies (kcal/mol): KCl -104; RbI -80; KI -79; RbCl -104.
ΔE = 1×(-79) + 1×(-104) − 1×(-104) − 1×(-80) = 1 ± 0.7 kcal/mol

Rb2O + CaF2 → 2 RbF + CaO
Formation energies (kcal/mol): Rb2O -77; CaF2 -295; RbF -133; CaO -152.
ΔE = 2×(-133) + 1×(-152) − 1×(-77) − 1×(-295) = -46 ± 2 kcal/mol

3 BeF2 + 2 ScCl3 → 3 BeCl2 + 2 ScF3
Formation energies (kcal/mol): BeF2 -247.4; ScCl3 -227.3; BeCl2 -119.7; ScF3 -395.0.
ΔE = 3×(-119.7) + 2×(-395.0) − 3×(-247.4) − 2×(-227.3) ≈ 48 ± 3 kcal/mol

2 NdCl3 + Lu2Se3 → Nd2Se3 + 2 LuCl3
Formation energies (kcal/mol): NdCl3 -248; Lu2Se3 -244; Nd2Se3 -254; LuCl3 -228.
ΔE = 1×(-254) + 2×(-228) − 2×(-248) − 1×(-244) = 30 ± 9 kcal/mol

2 LiCl + K2O → Li2O + 2 KCl
Formation energies (kcal/mol): LiCl -98.0; K2O -83.7; Li2O -143.6; KCl -104.4.
ΔE = 1×(-143.6) + 2×(-104.4) − 2×(-98.0) − 1×(-83.7) ≈ -73 ± 3 kcal/mol

3 K2Se + Al2Te3 → 3 K2Te + Al2Se3
Formation energies (kcal/mol): K2Se -88.59; Al2Te3 -65.20; K2Te -82.02; Al2Se3 -121.53.
ΔE = 3×(-82.02) + 1×(-121.53) − 3×(-88.59) − 1×(-65.20) ≈ -37 ± 10 kcal/mol

2 Li3N + 3 BeSe → 3 Li2Se + Be3N2
Formation energies (kcal/mol): Li3N -40.1; BeSe -48.6; Li2Se -100.5; Be3N2 -143.6.
ΔE = 3×(-100.5) + 1×(-143.6) − 2×(-40.1) − 3×(-48.6) ≈ -219 ± 11 kcal/mol

* * *

Al2Te3 + 2 NdBr3 ⟶ 2 AlBr3 + Nd2Te3   1.35 ± 0.4 eV
3 K2Se + La2Te3 ⟶ 3 K2Te + La2Se3   -1.52 ± 0.4 eV
2 RbI + MgTe ⟶ Rb2Te + MgI2   1.74 ± 0.18 eV

* * *

# BaAl2Te4 polymorphs (±5 kJ/mol)

A) P4/nbm, 238.5 Å³ per formula unit, relative energy 0.0 kJ/mol
   Ba: 8 Te at 3.56 Å
   Al: 4 Te at 2.61 Å
   Al: 4 Te at 2.62 Å
   Te: 2 Al at 2.61 Å, 2 Ba at 3.56 Å
B) I422, 239.3 Å³ per formula unit, relative energy 6.3 kJ/mol
   Ba: 8 Te at 3.56 Å
   Al: 4 Te at 2.62 Å
   Te: 2 Al at 2.62 Å, 2 Ba at 3.56 Å

* * *

# Mixtures of solids and their lowest-energy products at 0 K

Al2Te3 + ZrTe2: no products of lower energy found
CoF2 + HoF3: no products of lower energy found